# Relaxed crystal structures (computed, from a machine-learned potential, ±6 kJ/mol per atom)

### LiFe2O2F3
Space group Cmcm (No. 63), 32 atoms in the conventional cell
Cell: a = 3.746 Å, b = 9.737 Å, c = 9.997 Å
Li ×4 at 0.0000 0.1858 0.2500
Fe ×8 at 0.0000 0.1512 0.5587
O ×8 at 0.0000 0.3137 0.4373
F ×8 at 0.0000 0.0424 0.1163
F ×4 at 0.0000 0.2329 0.7500
Volume 91.2 Å³ per formula unit, formation energy −1783 kJ/mol

### U4Tc7Si6
Space group Im-3m (No. 229), 34 atoms in the conventional cell
Cell: a = 8.185 Å
U ×8 at 0.2500 0.7500 0.2500
Si ×12 at 0.5000 0.5000 0.1898
Tc ×12 at 0.2500 0.5000 0.0000
Tc ×2 at 0.0000 0.0000 0.0000
Volume 274.2 Å³ per formula unit, formation energy −1025 kJ/mol

### KNaSb4O12
Space group P4/mmm (No. 123), 18 atoms in the conventional cell
Cell: a = 5.403 Å, c = 8.035 Å
K ×1 at 0.5000 0.5000 0.0000
Na ×1 at 0.0000 0.0000 0.5000
Sb ×4 at 0.5000 0.0000 0.7609
O ×8 at 0.7499 0.7499 0.2670
O ×2 at 0.5000 0.0000 0.5000
O ×2 at 0.5000 0.0000 0.0000
Volume 234.6 Å³ per formula unit, formation energy −2300 kJ/mol

### VOF2
Space group P2 (No. 3), 16 atoms in the conventional cell
Cell: a = 5.355 Å, b = 5.136 Å, c = 7.330 Å, β = 92.68 °
V ×2 at 0.9634 0.4649 0.2571
V ×2 at 0.4523 0.9753 0.2424
O ×2 at 0.2095 0.7997 0.2024
O ×2 at 0.2140 0.2239 0.7010
F ×1 at 0.5000 0.9038 0.5000
F ×2 at 0.2914 0.7215 0.8044
F ×1 at 0.0000 0.6116 0.5000
F ×1 at 0.0000 0.4051 0.0000
F ×2 at 0.2864 0.2989 0.3007
F ×1 at 0.5000 0.1109 0.0000
Volume 50.3 Å³ per formula unit, formation energy −1105 kJ/mol